# LiPrS2 polymorphs (computed, machine-learned potential, ±3 kJ/mol)

A) I4_1/amd, 88.4 Å³ per formula unit, energy above the lowest 0.0 kJ/mol; a = 5.592 Å, c = 11.308 Å; origin choice 2
   Li (0.000, 0.750, 0.625): 6 S at 2.80–2.84 Å
   Pr (0.000, 0.250, 0.875): 6 S at 2.80–2.81 Å
   S (0.500, 0.250, 0.376): 3 Pr at 2.80–2.81 Å, 3 Li at 2.80–2.84 Å

B) Imma, 88.4 Å³ per formula unit, energy above the lowest 0.0 kJ/mol; a = 5.592 Å, b = 5.594 Å, c = 11.305 Å
   Li (0.500, 0.250, 0.874): 6 S at 2.80–2.85 Å
   Pr (0.500, 0.750, 0.625): 6 S at 2.80–2.81 Å
   S (0.000, 0.750, 0.627): 3 Pr at 2.80 Å, 3 Li at 2.80–2.85 Å
   S (0.500, 0.250, 0.624): 3 Li at 2.80–2.83 Å, 3 Pr at 2.80–2.81 Å

C) P4/mmm, 88.1 Å³ per formula unit, energy above the lowest 19.1 kJ/mol; a = 4.025 Å, c = 5.440 Å
   Li (0.000, 0.000, 0.000): 6 S at 2.72–2.85 Å
   Pr (0.500, 0.500, 0.500): 6 S at 2.72–2.85 Å
   S (0.000, 0.000, 0.500): 2 Li at 2.72 Å, 4 Pr at 2.85 Å
   S (0.500, 0.500, 0.000): 2 Pr at 2.72 Å, 4 Li at 2.85 Å

* * *

# LiPrS2O8 polymorphs (±7 meV/atom)

a) P-4n2, 178.6 Å³ per formula unit, energy above the lowest 160 meV/atom
   Li: 4 O at 1.87 Å
   Pr: 8 O at 2.45–2.50 Å
   S: 4 O at 1.46–1.49 Å
   O: 1 S at 1.46–1.49 Å, 1 Pr at 2.45–2.50 Å, 0 to 1 Li at 1.87 Å

b) P2_1/c, 153.0 Å³ per formula unit, energy above the lowest 0 meV/atom
   Li: 4 O at 1.87–2.04 Å
   Pr: 9 O at 2.38–2.62 Å
   S: 4 O at 1.45–1.50 Å
   O: 1 S at 1.45–1.50 Å, 0 to 2 Pr at 2.38–2.62 Å, 0 to 2 Li at 1.87–2.04 Å

* * *

# LiPrSn polymorphs

1) F-43m, 73.8 Å³ per formula unit, energy above the lowest 171 meV/atom
   Li: 4 Sn at 2.88 Å, 4 Pr at 2.88 Å
   Pr: 4 Li at 2.88 Å, 6 Sn at 3.33 Å, 12 Pr at 4.71 Å
   Sn: 4 Li at 2.88 Å, 6 Pr at 3.33 Å
2) P6_3mc, 74.0 Å³ per formula unit, energy above the lowest 0 meV/atom
   Li: 3 Sn at 2.73–2.76 Å, 6 Pr at 3.17–3.51 Å
   Li: 4 Sn at 2.75–3.19 Å, 6 Pr at 3.23–3.52 Å
   Pr: 6 Li at 3.23–3.52 Å, 6 Sn at 3.28–3.40 Å, 8 Pr at 3.87–5.02 Å
   Pr: 6 Li at 3.17–3.51 Å, 6 Sn at 3.25–3.43 Å, 8 Pr at 3.85–4.71 Å
   Sn: 3 Li at 2.75 Å, 6 Pr at 3.25–3.43 Å
   Sn: 4 Li at 2.73–3.19 Å, 6 Pr at 3.28–3.40 Å

* * *

# LiPt2Ge polymorphs

A) I4/mmm, 53.9 Å³ per formula unit, energy above the lowest 0 meV/atom; a = 3.940 Å, c = 6.939 Å
   Li (0.500, 0.500, 0.500): 8 Pt at 2.63 Å, 4 Ge at 2.79 Å
   Ge (0.500, 0.500, 0.000): 8 Pt at 2.63 Å, 4 Li at 2.79 Å
   Pt (0.500, 0.000, 0.250): 4 Ge at 2.63 Å, 4 Li at 2.63 Å, 4 Pt at 2.79 Å

B) Fm-3m, 53.8 Å³ per formula unit, energy above the lowest 60 meV/atom; a = 5.993 Å
   Li (0.500, 0.000, 0.000): 8 Pt at 2.60 Å, 6 Ge at 3.00 Å
   Ge (0.000, 0.000, 0.000): 8 Pt at 2.60 Å, 6 Li at 3.00 Å
   Pt (0.750, 0.750, 0.750): 4 Li at 2.60 Å, 4 Ge at 2.60 Å, 6 Pt at 3.00 Å